# MgPb2YSbO6 polymorphs (calculated, from a machine-learned potential, ±1.7 kcal/mol)

a) C2/m, 158.3 Å³ per formula unit, relative energy 30.5 kcal/mol; a = 9.734 Å, b = 6.378 Å, c = 5.910 Å, β = 120.3 °
   Y: 6 O at 2.28–2.35 Å
   Mg: 4 O at 2.00 Å
   Sb: 6 O at 2.01 Å
   Pb: 5 O at 2.43–2.82 Å
   O: 0 to 1 Mg at 2.00 Å, 1 Sb at 2.01 Å, 1 Y at 2.28–2.35 Å, 1 to 2 Pb at 2.43–2.82 Å

b) Cm, 185.1 Å³ per formula unit, relative energy 0.0 kcal/mol; a = 10.449 Å, b = 6.325 Å, c = 5.874 Å, β = 107.6 °
   Y: 6 O at 2.25–2.31 Å
   Mg: 5 O at 1.99–2.17 Å
   Sb: 3 O at 1.99 Å
   Pb: 3 to 5 O at 2.19–2.94 Å
   O: 0 to 1 Mg at 1.99–2.17 Å, 1 to 2 Pb at 2.19–2.94 Å, 1 Y at 2.25–2.31 Å, 0 to 1 Sb at 1.99 Å

---

# Crystal structures (±1.2 kcal/mol per atom)

### Sr2Cu3Pb2YO8
Space group P2_1/c (No. 14), 32 atoms in the conventional cell
Cell: a = 15.628 Å, b = 5.408 Å, c = 5.366 Å, β = 90.37 °
Sr ×4 at 0.7801 0.0013 0.4943; neighbours 9 O at 2.62–2.79 Å
Y ×2 at 0.0000 0.0000 0.5000; neighbours 8 O at 2.38–2.40 Å
Cu ×4 at 0.1047 0.4995 0.5022; neighbours 5 O at 1.91–2.28 Å
Cu ×2 at 0.5000 0.5000 0.0000; neighbours 2 O at 1.87 Å
Pb ×4 at 0.6126 0.0068 0.0074; neighbours 4 O at 2.14–3.05 Å
O ×4 at 0.2507 0.4902 0.5055; neighbours 1 Pb at 2.14 Å, 1 Cu at 2.28 Å, 4 Sr at 2.70–2.79 Å
O ×4 at 0.0930 0.7500 0.7520; neighbours 2 Cu at 1.92 Å, 2 Y at 2.40 Å, 2 Sr at 2.74 Å
O ×4 at 0.9090 0.7499 0.7482; neighbours 2 Cu at 1.91 Å, 2 Y at 2.38 Å, 2 Sr at 2.77 Å
O ×4 at 0.6152 0.4248 0.9431; neighbours 1 Cu at 1.87 Å, 3 Pb at 2.29–3.05 Å, 1 Sr at 2.62 Å
Volume 226.7 Å³ per formula unit, formation energy -727 kcal/mol

### Na7Ti4Si5PO24
Space group P1 (No. 1), 123 atoms in the conventional cell
Cell: a = 8.827 Å, b = 8.831 Å, c = 21.416 Å, α = 90.05 °, β = 90.19 °, γ = 119.95 °
Na: neighbours 6 to 8 O at 2.30–3.04 Å
Ti: neighbours 6 O at 1.80–2.21 Å
Si: neighbours 4 O at 1.61–1.64 Å
P: neighbours 4 O at 1.52–1.55 Å
O: neighbours 0 to 1 Si at 1.61–1.64 Å, 1 Ti at 1.80–2.21 Å, 0 to 3 Na at 2.30–3.04 Å, 0 to 1 P at 1.52–1.55 Å
Volume 482.1 Å³ per formula unit, formation energy -2765 kcal/mol

### NaSr2CrF8
Space group P2_1/c (No. 14), 48 atoms in the conventional cell
Cell: a = 7.706 Å, b = 6.241 Å, c = 14.741 Å, β = 112.45 °
Na ×4 at 0.1386 0.1679 0.9396; neighbours 6 F at 2.21–2.46 Å
Sr ×4 at 0.4159 0.8480 0.3563; neighbours 9 F at 2.39–2.76 Å
Sr ×4 at 0.0986 0.2809 0.1974; neighbours 8 F at 2.43–2.68 Å
Cr ×4 at 0.6937 0.2809 0.4025; neighbours 6 F at 1.88–1.94 Å
F ×4 at 0.5484 0.1857 0.4720; neighbours 1 Cr at 1.88 Å, 2 Sr at 2.45–2.66 Å
F ×4 at 0.9198 0.1961 0.0154; neighbours 1 Cr at 1.90 Å, 2 Na at 2.36–2.46 Å, 1 Sr at 2.56 Å
F ×4 at 0.7460 0.9877 0.3889; neighbours 1 Cr at 1.90 Å, 2 Sr at 2.43–2.56 Å
F ×4 at 0.1453 0.0586 0.3447; neighbours 1 Na at 2.22 Å, 3 Sr at 2.42–2.48 Å
F ×4 at 0.4715 0.2611 0.7840; neighbours 1 Cr at 1.94 Å, 3 Sr at 2.62–2.76 Å
F ×4 at 0.6445 0.9295 0.9182; neighbours 1 Cr at 1.88 Å, 1 Na at 2.21 Å, 1 Sr at 2.39 Å
F ×4 at 0.1759 0.6202 0.6777; neighbours 1 Cr at 1.92 Å, 1 Na at 2.40 Å, 2 Sr at 2.58–2.61 Å
F ×4 at 0.1855 0.9412 0.8269; neighbours 1 Na at 2.31 Å, 3 Sr at 2.45–2.50 Å
Volume 163.8 Å³ per formula unit, formation energy -1012 kcal/mol

### SrCo7N10
Space group Pc (No. 7), 36 atoms in the conventional cell
Cell: a = 6.893 Å, b = 7.104 Å, c = 9.684 Å, β = 108.50 °
Sr ×2 at 0.9085 0.0261 0.6646; neighbours 8 N at 2.75–3.34 Å
Co ×2 at 0.5376 0.9713 0.8319; neighbours 4 N at 1.75–1.84 Å, 1 Co at 2.52 Å
Co ×2 at 0.3519 0.0326 0.0130; neighbours 4 N at 1.72–1.84 Å, 1 Co at 2.52 Å
Co ×2 at 0.0962 0.3718 0.0710; neighbours 4 N at 1.73–1.81 Å
Co ×2 at 0.6664 0.3720 0.9923; neighbours 4 N at 1.75–1.82 Å
Co ×2 at 0.8512 0.6311 0.8212; neighbours 4 N at 1.74–1.80 Å
Co ×2 at 0.2890 0.6380 0.8756; neighbours 4 N at 1.77–1.79 Å
Co ×2 at 0.4833 0.3652 0.6815; neighbours 4 N at 1.77–1.82 Å
N ×2 at 0.7661 0.8462 0.8668; neighbours 2 Co at 1.74 Å, 2 Sr at 2.77–2.88 Å
N ×2 at 0.5677 0.1432 0.9780; neighbours 3 Co at 1.75–1.83 Å, 1 Sr at 2.75 Å
N ×2 at 0.2935 0.8861 0.8481; neighbours 3 Co at 1.78–1.84 Å, 1 Sr at 2.86 Å
N ×2 at 0.1325 0.1480 0.0119; neighbours 2 Co at 1.72–1.73 Å, 2 Sr at 2.75–3.34 Å
N ×2 at 0.3046 0.5241 0.7151; neighbours 3 Co at 1.77–1.81 Å
N ×2 at 0.4758 0.1087 0.6705; neighbours 3 Co at 1.78–1.82 Å, 1 Sr at 3.06 Å
N ×2 at 0.8943 0.3735 0.1487; neighbours 3 Co at 1.78–1.80 Å, 1 Sr at 2.84 Å
N ×2 at 0.0949 0.5567 0.9441; neighbours 3 Co at 1.77–1.80 Å
N ×2 at 0.7129 0.4196 0.8212; neighbours 3 Co at 1.77–1.82 Å
N ×2 at 0.5158 0.5643 0.0138; neighbours 3 Co at 1.77–1.78 Å
Volume 224.9 Å³ per formula unit, formation energy 195 kcal/mol

### CsMgI3
Space group P6_3/mmc (No. 194), 10 atoms in the conventional cell
Cell: a = 8.115 Å, c = 6.905 Å
Cs ×2 at 0.3333 0.6667 0.7500; neighbours 12 I at 4.06–4.18 Å
Mg ×2 at 0.0000 0.0000 0.0000; neighbours 6 I at 2.89 Å
I ×6 at 0.1652 0.8348 0.2500; neighbours 2 Mg at 2.89 Å, 4 Cs at 4.06–4.18 Å
Volume 196.9 Å³ per formula unit, formation energy -174 kcal/mol
Same arrangement of atoms: CsFeBr3, RbNiBr3, CsScBr3, CsMnI3

### BaGaGeH
Space group P3m1 (No. 156), 4 atoms in the conventional cell
Cell: a = 4.313 Å, c = 5.155 Å
Ba ×1 at 0.0000 0.0000 0.0007; neighbours 3 H at 2.56 Å, 6 Ge at 3.39–3.79 Å
Ga ×1 at 0.6667 0.3333 0.5490; neighbours 1 H at 1.72 Å, 3 Ge at 2.55 Å
Ge ×1 at 0.3333 0.6667 0.4466; neighbours 3 Ga at 2.55 Å, 6 Ba at 3.39–3.79 Å
H ×1 at 0.6667 0.3333 0.8835; neighbours 1 Ga at 1.72 Å, 3 Ba at 2.56 Å
Volume 83.1 Å³ per formula unit, formation energy -55 kcal/mol
Same arrangement of atoms: SrAlSiH, CaGaGeH, BaAlGeH

### PrCrO3
Space group Pm-3m (No. 221), 5 atoms in the conventional cell
Cell: a = 3.828 Å
Pr ×1 at 0.5000 0.5000 0.5000; neighbours 12 O at 2.71 Å
Cr ×1 at 0.0000 0.0000 0.0000; neighbours 6 O at 1.91 Å
O ×3 at 0.5000 0.0000 0.0000; neighbours 2 Cr at 1.91 Å, 4 Pr at 2.71 Å
Volume 56.1 Å³ per formula unit, formation energy -353 kcal/mol
Same arrangement of atoms: KUO3, NiTbO3, BaCeO3, RbPuO3

### NiPNO10
Space group P1 (No. 1), 26 atoms in the conventional cell
Cell: a = 5.107 Å, b = 5.556 Å, c = 13.942 Å, α = 85.32 °, β = 83.75 °, γ = 89.21 °
Ni ×1 at 0.5390 0.8842 0.6828; neighbours 6 O at 2.02–2.20 Å
Ni ×1 at 0.0683 0.1287 0.1739; neighbours 6 O at 2.02–2.14 Å
P ×1 at 0.5060 0.9560 0.5028; neighbours 3 O at 1.45–1.50 Å
P ×1 at 0.9953 0.0182 0.0065; neighbours 3 O at 1.45–1.50 Å
N ×1 at 0.5088 0.2400 0.2056; neighbours 3 O at 1.24–1.26 Å
N ×1 at 0.9788 0.7767 0.7242; neighbours 3 O at 1.24–1.26 Å
O ×1 at 0.4698 0.0580 0.1609; neighbours 1 N at 1.26 Å, 1 Ni at 2.07 Å
O ×1 at 0.9349 0.9720 0.6762; neighbours 1 N at 1.26 Å, 1 Ni at 2.08 Å
O ×1 at 0.3099 0.3603 0.2338; neighbours 1 N at 1.25 Å, 1 Ni at 2.08 Å
O ×1 at 0.2054 0.7078 0.7374; neighbours 1 N at 1.24 Å, 1 Ni at 2.02 Å
O ×1 at 0.7826 0.6512 0.7573; neighbours 1 N at 1.25 Å, 1 Ni at 2.08 Å
O ×1 at 0.7324 0.2995 0.2208; neighbours 1 N at 1.24 Å, 1 Ni at 2.02 Å
O ×1 at 0.4313 0.1776 0.7769; neighbours 1 O at 1.20 Å, 1 Ni at 2.20 Å
O ×1 at 0.0278 0.8988 0.3052; neighbours 1 O at 1.21 Å, 1 Ni at 2.14 Å
O ×1 at 0.0715 0.2633 0.0309; neighbours 1 P at 1.50 Å, 1 Ni at 2.07 Å
O ×1 at 0.4337 0.1312 0.5773; neighbours 1 P at 1.50 Å, 1 Ni at 2.04 Å
O ×1 at 0.6014 0.7265 0.5515; neighbours 1 P at 1.50 Å, 1 Ni at 2.08 Å
O ×1 at 0.9731 0.8505 0.0965; neighbours 1 P at 1.50 Å, 1 Ni at 2.05 Å
O ×1 at 0.4974 0.2067 0.8554; neighbours 1 O at 1.20 Å
O ×1 at 0.9061 0.7151 0.3032; neighbours 1 O at 1.21 Å
O ×1 at 0.1004 0.4852 0.4812; neighbours 1 O at 1.20 Å
O ×1 at 0.4480 0.6736 0.9592; neighbours 1 O at 1.20 Å
O ×1 at 0.5629 0.5433 0.0142; neighbours 1 O at 1.20 Å
O ×1 at 0.9785 0.3191 0.4582; neighbours 1 O at 1.20 Å
O ×1 at 0.4854 0.0007 0.3999; neighbours 1 P at 1.45 Å
O ×1 at 0.9514 0.9559 0.9105; neighbours 1 P at 1.45 Å
Volume 196.0 Å³ per formula unit, formation energy -218 kcal/mol